Crystal structures (computed, machine-learned potential, ±0.05 eV per atom)

### AlGaCl4
Space group P2_1/c (No. 14), 24 atoms in the conventional cell
Cell: a = 7.122 Å, b = 9.497 Å, c = 11.800 Å, β = 127.08 °
Al ×4 at 0.4329 0.4991 0.1834; neighbours 4 Cl at 2.14 Å
Ga ×4 at 0.0756 0.7494 0.2515
Cl ×4 at 0.3245 0.0445 0.8142; neighbours 1 Al at 2.14 Å
Cl ×4 at 0.3837 0.3231 0.0547; neighbours 1 Al at 2.14 Å
Cl ×4 at 0.1972 0.0424 0.1858; neighbours 1 Al at 2.14 Å
Cl ×4 at 0.7738 0.3239 0.9440; neighbours 1 Al at 2.14 Å
Volume 159.2 Å³ per formula unit, formation energy -9.29 eV per formula unit

### Na8Al3Ga3Si6Cl2O24
Space group R3 (No. 146), 138 atoms in the conventional cell
Cell: a = 12.546 Å, c = 15.360 Å
Na ×3 at 0.6667 0.3333 0.0086; neighbours 3 O at 2.29 Å, 1 Cl at 2.68 Å
Na ×9 at 0.9001 0.4553 0.7770; neighbours 4 O at 2.29–2.99 Å, 1 Cl at 2.69 Å
Na ×9 at 0.8890 0.7680 0.9397; neighbours 3 O at 2.29–2.33 Å, 1 Cl at 2.68 Å
Na ×3 at 0.6667 0.3333 0.5076; neighbours 3 O at 2.32 Å, 1 Cl at 2.69 Å
Al ×9 at 0.5813 0.9162 0.9151; neighbours 4 O at 1.74 Å
Ga ×9 at 0.9986 0.2506 0.7515; neighbours 4 O at 1.82 Å
Si ×9 at 0.6680 0.0821 0.0819; neighbours 4 O at 1.62 Å
Si ×9 at 0.4194 0.0845 0.5848; neighbours 4 O at 1.62 Å
Cl ×3 at 0.6667 0.3333 0.8343; neighbours 4 Na at 2.68 Å
Cl ×3 at 0.6667 0.3333 0.3325; neighbours 4 Na at 2.68 Å
O ×9 at 0.5813 0.1436 0.0737; neighbours 1 Si at 1.62 Å, 1 Ga at 1.82 Å, 1 Na at 2.29 Å
O ×9 at 0.9555 0.6264 0.6897; neighbours 1 Si at 1.62 Å, 1 Al at 1.74 Å, 1 Na at 2.32 Å
O ×9 at 0.0528 0.5193 0.8825; neighbours 1 Si at 1.62 Å, 1 Al at 1.74 Å, 1 Na at 2.32 Å
O ×9 at 0.9444 0.3361 0.6879; neighbours 1 Si at 1.62 Å, 1 Ga at 1.82 Å, 1 Na at 2.29 Å
O ×9 at 0.8174 0.6214 0.0471; neighbours 1 Si at 1.62 Å, 1 Ga at 1.82 Å, 1 Na at 2.29 Å
O ×9 at 0.9994 0.7092 0.8493; neighbours 1 Si at 1.62 Å, 1 Al at 1.74 Å, 2 Na at 2.33–2.99 Å
O ×9 at 0.7098 0.7117 0.8657; neighbours 1 Si at 1.62 Å, 1 Ga at 1.82 Å, 1 Na at 2.29 Å
O ×9 at 0.5657 0.1396 0.5710; neighbours 1 Si at 1.62 Å, 1 Al at 1.74 Å, 1 Na at 2.32 Å
Volume 697.9 Å³ per formula unit, formation energy -131.34 eV per formula unit

### LiAl2H6ClO6
Space group P6_3/mcm (No. 193), 32 atoms in the conventional cell
Cell: a = 5.077 Å, c = 14.215 Å
Li ×2 at 0.0000 0.0000 0.0000; neighbours 6 O at 2.10 Å
Al ×4 at 0.3333 0.6667 0.0000; neighbours 6 O at 1.88 Å
H ×12 at 0.0000 0.6875 0.3669; neighbours 1 O at 0.97 Å
Cl ×2 at 0.0000 0.0000 0.7500
O ×12 at 0.0000 0.6337 0.4321; neighbours 1 H at 0.97 Å, 2 Al at 1.88 Å, 1 Li at 2.10 Å
Volume 158.7 Å³ per formula unit, formation energy -32.40 eV per formula unit

### AlH6N2Cl3
Space group Pnma (No. 62), 96 atoms in the conventional cell
Cell: a = 11.152 Å, b = 17.992 Å, c = 6.369 Å
Al ×4 at 0.0000 0.0000 0.0000; neighbours 4 N at 2.00 Å, 2 Cl at 2.32 Å
Al ×4 at 0.2613 0.7500 0.0604; neighbours 4 Cl at 2.12–2.15 Å
H ×8 at 0.0919 0.8865 0.8074; neighbours 1 N at 1.02 Å
H ×8 at 0.1906 0.9525 0.8179; neighbours 1 N at 1.02 Å
H ×8 at 0.0843 0.9553 0.6414; neighbours 1 N at 1.02 Å
H ×8 at 0.0506 0.1305 0.8653; neighbours 1 N at 1.02 Å
H ×8 at 0.1744 0.0836 0.8671; neighbours 1 N at 1.02 Å
H ×8 at 0.1224 0.1175 0.0850; neighbours 1 N at 1.02 Å
N ×8 at 0.3985 0.0573 0.2947; neighbours 3 H at 1.02 Å, 1 Al at 2.01 Å
N ×8 at 0.0971 0.0919 0.9492; neighbours 3 H at 1.02 Å, 1 Al at 2.00 Å
Cl ×8 at 0.1299 0.9649 0.2675; neighbours 1 Al at 2.32 Å
Cl ×8 at 0.3583 0.8462 0.9577; neighbours 1 Al at 2.14 Å
Cl ×4 at 0.0855 0.7500 0.9226; neighbours 1 Al at 2.15 Å
Cl ×4 at 0.7439 0.7500 0.1075; neighbours 1 Al at 2.12 Å
Volume 159.7 Å³ per formula unit, formation energy -11.78 eV per formula unit

### AlH15N5Cl3
Space group Pnma (No. 62), 96 atoms in the conventional cell
Cell: a = 13.267 Å, b = 10.454 Å, c = 6.555 Å
Al ×4 at 0.3995 0.7500 0.8124; neighbours 5 N at 2.01 Å, 1 Cl at 2.32 Å
H ×4 at 0.2256 0.7500 0.9953; neighbours 1 N at 1.01 Å
H ×8 at 0.3078 0.6713 0.1325; neighbours 1 N at 1.02 Å
H ×4 at 0.4752 0.7500 0.4366; neighbours 1 N at 1.02 Å
H ×8 at 0.0474 0.6719 0.9046; neighbours 1 N at 1.02 Å
H ×4 at 0.2164 0.7500 0.6498; neighbours 1 N at 1.02 Å
H ×8 at 0.2953 0.6713 0.5080; neighbours 1 N at 1.02 Å
H ×8 at 0.4741 0.5236 0.7885; neighbours 1 N at 1.02 Å
H ×8 at 0.3819 0.5193 0.9521; neighbours 1 N at 1.02 Å
H ×8 at 0.3582 0.5160 0.7078; neighbours 1 N at 1.02 Å
N ×4 at 0.2985 0.7500 0.0417; neighbours 3 H at 1.01 Å, 1 Al at 2.01 Å
N ×4 at 0.5013 0.7500 0.5829; neighbours 3 H at 1.02 Å, 1 Al at 2.02 Å
N ×4 at 0.2890 0.7500 0.5999; neighbours 3 H at 1.02 Å, 1 Al at 2.02 Å
N ×8 at 0.4031 0.5573 0.8152; neighbours 3 H at 1.02 Å, 1 Al at 2.01 Å
Cl ×4 at 0.0285 0.7500 0.4492; neighbours 1 Al at 2.32 Å
Cl ×8 at 0.1528 0.5072 0.8249
Volume 227.3 Å³ per formula unit, formation energy -17.27 eV per formula unit

### Na2AlH4ClO4
Space group P4/nmm (No. 129), 24 atoms in the conventional cell, origin choice 2
Cell: a = 7.488 Å, c = 4.993 Å
Na ×4 at 0.5000 0.0000 0.5000; neighbours 4 O at 2.40 Å, 2 Cl at 2.96 Å
Al ×2 at 0.7500 0.2500 0.0000; neighbours 4 O at 1.76 Å
H ×8 at 0.4578 0.2500 0.1072; neighbours 1 O at 0.97 Å
Cl ×2 at 0.2500 0.2500 0.7645; neighbours 4 Na at 2.96 Å
O ×8 at 0.5642 0.2500 0.2163; neighbours 1 H at 0.97 Å, 1 Al at 1.76 Å, 2 Na at 2.40 Å
Volume 140.0 Å³ per formula unit, formation energy -22.90 eV per formula unit